Relaxed crystal structure (computed, ±5 kJ/mol per atom)

### Ti4Co2GaSi
Space group R3m (No. 160), 24 atoms in the conventional cell
Cell: a = 4.288 Å, c = 20.971 Å
Ti ×3 at 0.0000 0.0000 0.0010; neighbours 1 Si at 2.62 Å, 4 Ti at 2.62–2.65 Å, 3 Ga at 2.63 Å, 6 Co at 3.05–3.08 Å
Ti ×3 at 0.3333 0.6667 0.1660; neighbours 4 Ti at 2.60–2.63 Å, 3 Si at 2.62 Å, 1 Ga at 2.63 Å, 6 Co at 2.99 Å
Ti ×3 at 0.6667 0.3333 0.2080; neighbours 4 Co at 2.56–2.61 Å, 4 Ti at 2.63–2.65 Å, 3 Si at 3.02 Å, 3 Ga at 3.03 Å
Ti ×3 at 0.3333 0.6667 0.0422; neighbours 4 Ti at 2.60–2.62 Å, 4 Co at 2.64–2.69 Å, 3 Si at 3.03 Å, 3 Ga at 3.04 Å
Ga ×3 at 0.3333 0.6667 0.2914; neighbours 10 Ti at 2.63–3.04 Å, 4 Co at 2.64–2.68 Å
Co ×3 at 0.0000 0.0000 0.2470; neighbours 1 Si at 2.54 Å, 10 Ti at 2.61–3.08 Å, 3 Ga at 2.64 Å
Co ×3 at 0.6667 0.3333 0.0857; neighbours 10 Ti at 2.56–3.05 Å, 3 Si at 2.61 Å, 1 Ga at 2.68 Å
Si ×3 at 0.0000 0.0000 0.1257; neighbours 4 Co at 2.54–2.61 Å, 10 Ti at 2.62–3.03 Å
Volume 111.3 Å³ per formula unit, formation energy -215 kJ/mol